# Mg6YSi polymorphs (computed, ±5 kJ/mol)

a) Pm, 179.0 Å³ per formula unit, energy above the lowest 0.0 kJ/mol; a = 5.888 Å, b = 4.856 Å, c = 6.510 Å, β = 105.9 °
   Y (0.117, 0.000, 0.394): 2 Si at 2.92–3.03 Å, 12 Mg at 3.24–4.12 Å
   Mg (0.661, 0.000, 0.787): 1 Si at 2.91 Å, 8 Mg at 2.96–3.10 Å, 2 Y at 3.51–4.12 Å
   Mg (0.193, 0.000, 0.919): 8 Mg at 3.01–3.49 Å, 1 Si at 3.08 Å, 2 Y at 3.24–3.33 Å
   Mg (0.846, 0.500, 0.071): 9 Mg at 3.00–3.49 Å, 2 Y at 3.32 Å
   Mg (0.376, 0.500, 0.213): 2 Si at 2.79 Å, 7 Mg at 3.00–3.26 Å, 2 Y at 3.25 Å
   Mg (0.363, 0.500, 0.711): 9 Mg at 2.96–3.26 Å, 2 Y at 3.26 Å
   Mg (0.836, 0.500, 0.577): 7 Mg at 2.98–3.31 Å, 2 Si at 3.02 Å, 2 Y at 3.34 Å
   Si (0.607, 0.000, 0.329): 6 Mg at 2.79–3.08 Å, 2 Y at 2.92–3.03 Å
b) Pm, 177.8 Å³ per formula unit, energy above the lowest 15.5 kJ/mol; a = 6.269 Å, b = 4.736 Å, c = 6.370 Å, β = 109.9 °
   Y (0.853, 0.500, 0.590): 2 Si at 3.03 Å, 12 Mg at 3.09–4.10 Å, 2 Y at 4.74 Å
   Mg (0.359, 0.500, 0.203): 2 Si at 2.81 Å, 8 Mg at 2.99–3.34 Å, 2 Y at 3.24–4.10 Å
   Mg (0.843, 0.500, 0.093): 7 Mg at 2.98–3.34 Å, 2 Y at 3.14–3.23 Å
   Mg (0.371, 0.500, 0.696): 9 Mg at 2.90–3.26 Å, 2 Y at 3.09–3.31 Å
   Mg (0.183, 0.000, 0.909): 8 Mg at 2.99–3.24 Å, 1 Si at 3.02 Å, 2 Y at 3.34 Å
   Mg (0.656, 0.000, 0.807): 7 Mg at 2.90–3.49 Å, 1 Si at 3.09 Å, 2 Y at 3.19 Å
   Mg (0.120, 0.000, 0.393): 1 Si at 3.02 Å, 9 Mg at 3.12–3.49 Å, 2 Y at 3.38 Å
   Si (0.616, 0.000, 0.310): 5 Mg at 2.81–3.09 Å, 2 Y at 3.03 Å